# Relaxed crystal structures (computed, ±0.03 eV per atom)

### Li12Ni3FeC4P4O28
Space group Pm (No. 6), 52 atoms in the conventional cell
Cell: a = 8.312 Å, b = 6.315 Å, c = 9.772 Å, β = 95.87 °
Li ×1 at 0.8960 0.5000 0.3965; neighbours 4 O at 1.86–2.07 Å
Li ×1 at 0.8965 0.5000 0.8989; neighbours 4 O at 1.88–2.09 Å
Li ×2 at 0.7277 0.7345 0.1321; neighbours 5 O at 2.08–2.16 Å
Li ×2 at 0.7262 0.7329 0.6318; neighbours 5 O at 2.06–2.17 Å
Li ×2 at 0.2750 0.2359 0.3644; neighbours 5 O at 2.10–2.17 Å
Li ×2 at 0.2704 0.2363 0.8698; neighbours 5 O at 2.09–2.22 Å
Li ×1 at 0.1043 0.0000 0.1031; neighbours 4 O at 1.88–2.08 Å
Li ×1 at 0.1031 0.0000 0.6026; neighbours 4 O at 1.87–2.08 Å
Fe ×1 at 0.3306 0.5000 0.6068; neighbours 6 O at 2.00–2.25 Å
Ni ×1 at 0.6695 0.0000 0.3944; neighbours 6 O at 1.99–2.20 Å
Ni ×1 at 0.6684 0.0000 0.8959; neighbours 6 O at 1.99–2.20 Å
Ni ×1 at 0.3335 0.5000 0.1042; neighbours 6 O at 1.99–2.20 Å
P ×1 at 0.5899 0.5000 0.3621; neighbours 4 O at 1.51–1.55 Å
P ×1 at 0.5889 0.5000 0.8665; neighbours 4 O at 1.52–1.54 Å
P ×1 at 0.4133 0.0000 0.1348; neighbours 4 O at 1.52–1.55 Å
P ×1 at 0.4127 0.0000 0.6346; neighbours 4 O at 1.52–1.54 Å
C ×1 at 0.9591 0.0000 0.3393; neighbours 3 O at 1.28 Å
C ×1 at 0.9577 0.0000 0.8395; neighbours 3 O at 1.28 Å
C ×1 at 0.0436 0.5000 0.1609; neighbours 3 O at 1.28–1.29 Å
C ×1 at 0.0347 0.5000 0.6633; neighbours 3 O at 1.28–1.29 Å
O ×1 at 0.9291 0.0000 0.4649; neighbours 1 C at 1.28 Å, 1 Li at 1.87 Å, 1 Ni at 2.20 Å
O ×1 at 0.8993 0.5000 0.1956; neighbours 1 C at 1.28 Å, 3 Li at 1.97–2.11 Å
O ×1 at 0.9290 0.0000 0.9655; neighbours 1 C at 1.28 Å, 1 Li at 1.88 Å, 1 Ni at 2.20 Å
O ×1 at 0.8362 0.0000 0.2468; neighbours 1 C at 1.29 Å, 1 Ni at 2.10 Å, 2 Li at 2.16 Å
O ×1 at 0.8902 0.5000 0.6976; neighbours 1 C at 1.28 Å, 3 Li at 1.96–2.06 Å
O ×1 at 0.8341 0.0000 0.7478; neighbours 1 C at 1.29 Å, 1 Ni at 2.10 Å, 2 Li at 2.17 Å
O ×2 at 0.6960 0.6885 0.4150; neighbours 1 P at 1.54 Å, 1 Ni at 1.99 Å, 2 Li at 2.07–2.13 Å
O ×2 at 0.6943 0.6886 0.9200; neighbours 1 P at 1.54 Å, 1 Ni at 1.99 Å, 2 Li at 2.08 Å
O ×1 at 0.5783 0.0000 0.0811; neighbours 1 P at 1.52 Å, 1 Ni at 2.03 Å, 2 Li at 2.12 Å
O ×1 at 0.5662 0.5000 0.2031; neighbours 1 P at 1.55 Å, 1 Ni at 2.07 Å, 2 Li at 2.16 Å
O ×1 at 0.5770 0.0000 0.5797; neighbours 1 P at 1.52 Å, 1 Ni at 2.04 Å, 2 Li at 2.12 Å
O ×1 at 0.5678 0.5000 0.7076; neighbours 1 P at 1.54 Å, 1 Fe at 2.11 Å, 2 Li at 2.16 Å
O ×1 at 0.4377 0.0000 0.2937; neighbours 1 P at 1.55 Å, 1 Ni at 2.07 Å, 2 Li at 2.17 Å
O ×1 at 0.4249 0.5000 0.4152; neighbours 1 P at 1.51 Å, 1 Fe at 2.10 Å, 2 Li at 2.11 Å
O ×1 at 0.4371 0.0000 0.7932; neighbours 1 P at 1.54 Å, 1 Ni at 2.08 Å, 2 Li at 2.22 Å
O ×1 at 0.4218 0.5000 0.9176; neighbours 1 P at 1.52 Å, 1 Ni at 2.04 Å, 2 Li at 2.11 Å
O ×2 at 0.3063 0.8116 0.0828; neighbours 1 P at 1.54 Å, 1 Ni at 1.99 Å, 2 Li at 2.08 Å
O ×2 at 0.3052 0.1877 0.5820; neighbours 1 P at 1.54 Å, 1 Fe at 2.00 Å, 2 Li at 2.08–2.14 Å
O ×1 at 0.1669 0.5000 0.2531; neighbours 1 C at 1.29 Å, 1 Ni at 2.11 Å, 2 Li at 2.14 Å
O ×1 at 0.1037 0.0000 0.3045; neighbours 1 C at 1.28 Å, 3 Li at 1.97–2.10 Å
O ×1 at 0.1565 0.5000 0.7569; neighbours 1 C at 1.29 Å, 2 Li at 2.16 Å, 1 Fe at 2.16 Å
O ×1 at 0.0735 0.5000 0.0351; neighbours 1 C at 1.28 Å, 1 Li at 1.88 Å, 1 Ni at 2.20 Å
O ×1 at 0.1020 0.0000 0.8040; neighbours 1 C at 1.28 Å, 3 Li at 1.97–2.10 Å
O ×1 at 0.0643 0.5000 0.5377; neighbours 1 C at 1.28 Å, 1 Li at 1.86 Å, 1 Fe at 2.25 Å
Volume 510.3 Å³ per formula unit, formation energy -114.53 eV per formula unit

---

### Li2FeC2O6
Space group P-1 (No. 2), 11 atoms in the conventional cell
Cell: a = 4.727 Å, b = 4.763 Å, c = 5.585 Å, α = 76.91 °, β = 72.52 °, γ = 60.41 °
Li ×2 at 0.7650 0.7212 0.6422; neighbours 4 O at 1.89–2.06 Å
Fe ×1 at 0.0000 0.0000 0.0000; neighbours 6 O at 2.08–2.20 Å
C ×2 at 0.4096 0.3577 0.7593; neighbours 3 O at 1.27–1.30 Å
O ×2 at 0.3870 0.6318 0.7722; neighbours 1 C at 1.27 Å, 1 Li at 1.93 Å, 1 Fe at 2.12 Å
O ×2 at 0.1573 0.3395 0.7294; neighbours 1 C at 1.30 Å, 2 Li at 1.95–2.06 Å, 1 Fe at 2.20 Å
O ×2 at 0.6822 0.0971 0.7700; neighbours 1 C at 1.28 Å, 1 Li at 1.89 Å, 1 Fe at 2.08 Å
Volume 103.8 Å³ per formula unit, formation energy -20.50 eV per formula unit

---

### Li17Fe4C16O48
Space group P1 (No. 1), 85 atoms in the conventional cell
Cell: a = 8.527 Å, b = 9.469 Å, c = 11.050 Å, α = 90.13 °, β = 90.43 °, γ = 90.24 °
Li: neighbours 4 to 5 O at 1.85–2.31 Å
Fe: neighbours 6 O at 1.94–2.17 Å
C: neighbours 3 O at 1.22–1.33 Å
O: neighbours 1 C at 1.22–1.33 Å, 0 to 3 Li at 1.85–2.31 Å, 0 to 1 Fe at 1.94–2.17 Å
Volume 892.3 Å³ per formula unit, formation energy -150.18 eV per formula unit

---

### Li2Fe2C3O9
Space group P1 (No. 1), 16 atoms in the conventional cell
Cell: a = 4.940 Å, b = 5.878 Å, c = 6.208 Å, α = 65.71 °, β = 85.20 °, γ = 89.67 °
Li ×1 at 0.9454 0.1082 0.9549; neighbours 5 O at 2.02–2.45 Å
Li ×1 at 0.4373 0.3291 0.6431; neighbours 4 O at 1.91–2.00 Å
Fe ×1 at 0.5443 0.7484 0.7628; neighbours 6 O at 2.08–2.26 Å
Fe ×1 at 0.4229 0.2289 0.2365; neighbours 6 O at 2.06–2.37 Å
C ×1 at 0.5331 0.7537 0.2351; neighbours 3 O at 1.26–1.29 Å
C ×1 at 0.0635 0.5565 0.8588; neighbours 3 O at 1.27–1.31 Å
C ×1 at 0.9399 0.1447 0.4556; neighbours 3 O at 1.26–1.34 Å
O ×1 at 0.5611 0.9868 0.0912; neighbours 1 C at 1.29 Å, 1 Li at 2.02 Å, 1 Fe at 2.06 Å
O ×1 at 0.1096 0.7765 0.8410; neighbours 1 C at 1.27 Å, 1 Fe at 2.18 Å, 1 Li at 2.45 Å
O ×1 at 0.0261 0.0580 0.3070; neighbours 1 C at 1.27 Å, 1 Fe at 2.14 Å, 1 Li at 2.15 Å
O ×1 at 0.4959 0.6806 0.4567; neighbours 1 C at 1.26 Å, 1 Li at 1.92 Å, 1 Fe at 2.13 Å
O ×1 at 0.5441 0.5950 0.1409; neighbours 1 C at 1.29 Å, 2 Fe at 2.06–2.14 Å
O ×1 at 0.8338 0.4745 0.8408; neighbours 1 C at 1.27 Å, 1 Li at 2.06 Å, 1 Fe at 2.08 Å
O ×1 at 0.6771 0.1117 0.5370; neighbours 1 C at 1.34 Å, 1 Li at 2.00 Å, 2 Fe at 2.09–2.20 Å
O ×1 at 0.2675 0.4056 0.8931; neighbours 1 C at 1.31 Å, 2 Li at 1.91–2.26 Å, 2 Fe at 2.16–2.26 Å
O ×1 at 0.0984 0.2652 0.5222; neighbours 1 C at 1.26 Å, 1 Li at 1.99 Å, 1 Fe at 2.37 Å
Volume 163.7 Å³ per formula unit, formation energy -27.03 eV per formula unit

---

### Li2Fe2C3O9
Space group P1 (No. 1), 16 atoms in the conventional cell
Cell: a = 4.574 Å, b = 5.962 Å, c = 6.150 Å, α = 114.70 °, β = 91.53 °, γ = 92.49 °
Li ×1 at 0.4913 0.2813 0.8602; neighbours 5 O at 2.01–2.15 Å
Li ×1 at 0.5045 0.8405 0.3269; neighbours 5 O at 1.95–2.34 Å
Fe ×1 at 0.5101 0.3614 0.3659; neighbours 6 O at 2.05–2.41 Å
Fe ×1 at 0.9887 0.9751 0.9880; neighbours 7 O at 2.13–2.45 Å
C ×1 at 0.5013 0.7708 0.7479; neighbours 3 O at 1.27–1.29 Å
C ×1 at 0.9838 0.1386 0.5375; neighbours 3 O at 1.26–1.32 Å
C ×1 at 0.0170 0.5352 0.1405; neighbours 3 O at 1.27–1.30 Å
O ×1 at 0.4563 0.9733 0.9322; neighbours 1 C at 1.29 Å, 1 Li at 2.06 Å, 2 Fe at 2.18–2.45 Å
O ×1 at 0.8563 0.0972 0.6976; neighbours 1 C at 1.26 Å, 1 Li at 2.08 Å, 1 Fe at 2.27 Å
O ×1 at 0.1493 0.7153 0.1192; neighbours 1 C at 1.27 Å, 1 Li at 1.95 Å, 1 Fe at 2.17 Å
O ×1 at 0.7195 0.6458 0.7526; neighbours 1 C at 1.28 Å, 2 Fe at 2.19–2.41 Å
O ×1 at 0.3344 0.6986 0.5594; neighbours 1 C at 1.27 Å, 1 Fe at 2.07 Å, 1 Li at 2.09 Å
O ×1 at 0.8214 0.1172 0.3481; neighbours 1 C at 1.32 Å, 2 Fe at 2.05–2.19 Å, 1 Li at 2.11 Å
O ×1 at 0.7424 0.5315 0.1759; neighbours 1 C at 1.28 Å, 2 Li at 2.06–2.15 Å, 1 Fe at 2.12 Å
O ×1 at 0.2579 0.1944 0.5510; neighbours 1 C at 1.27 Å, 2 Li at 2.01–2.34 Å, 1 Fe at 2.13 Å
O ×1 at 0.1657 0.3472 0.1205; neighbours 1 C at 1.30 Å, 2 Fe at 2.13 Å, 1 Li at 2.14 Å
Volume 152.1 Å³ per formula unit, formation energy -27.38 eV per formula unit

---

### LiFe2C2O7
Space group P1 (No. 1), 36 atoms in the conventional cell
Cell: a = 7.997 Å, b = 8.022 Å, c = 8.386 Å, α = 61.83 °, β = 85.27 °, γ = 84.29 °
Li ×1 at 0.3898 0.6489 0.2749; neighbours 4 O at 1.89–1.99 Å
Li ×1 at 0.4165 0.9692 0.5988; neighbours 4 O at 1.86–1.97 Å
Li ×1 at 0.5464 0.3317 0.0631; neighbours 4 O at 1.97–2.06 Å
Fe ×1 at 0.7918 0.6796 0.7104; neighbours 4 O at 1.73–1.99 Å
Fe ×1 at 0.1840 0.3300 0.2674; neighbours 5 O at 1.73–2.58 Å
Fe ×1 at 0.2123 0.6503 0.6463; neighbours 4 O at 1.82–2.08 Å
Fe ×1 at 0.7595 0.3499 0.3847; neighbours 4 O at 1.84–2.08 Å
Fe ×1 at 0.3294 0.0639 0.9455; neighbours 5 O at 1.88–2.48 Å
Fe ×1 at 0.7334 0.0103 0.0426; neighbours 4 O at 1.77–1.94 Å
C ×1 at 0.2423 0.9805 0.3071; neighbours 3 O at 1.27–1.30 Å
C ×1 at 0.6884 0.6588 0.0458; neighbours 3 O at 1.28–1.29 Å
C ×1 at 0.3269 0.6663 0.9545; neighbours 3 O at 1.27–1.31 Å
C ×1 at 0.6927 0.0075 0.3793; neighbours 3 O at 1.28–1.29 Å
C ×1 at 0.3070 0.3128 0.6018; neighbours 3 O at 1.28 Å
C ×1 at 0.7774 0.3184 0.7173; neighbours 3 O at 1.27–1.29 Å
O ×1 at 0.5229 0.1069 0.0308; neighbours 2 Fe at 1.77–1.88 Å, 1 Li at 1.97 Å
O ×1 at 0.7804 0.9334 0.2916; neighbours 1 C at 1.28 Å, 1 Fe at 1.94 Å
O ×1 at 0.3130 0.7699 0.0323; neighbours 1 C at 1.27 Å, 1 Li at 1.92 Å, 1 Fe at 2.13 Å
O ×1 at 0.2812 0.8030 0.3730; neighbours 1 C at 1.28 Å, 1 Li at 1.89 Å, 1 Fe at 2.08 Å
O ×1 at 0.6254 0.5955 0.2072; neighbours 1 C at 1.28 Å, 1 Li at 1.99 Å, 1 Fe at 2.08 Å
O ×1 at 0.6516 0.9024 0.5481; neighbours 1 C at 1.29 Å, 1 Fe at 1.96 Å, 1 Li at 1.97 Å
O ×1 at 0.3199 0.4825 0.0513; neighbours 1 C at 1.31 Å, 1 Fe at 1.95 Å, 1 Li at 2.06 Å
O ×1 at 0.0002 0.7310 0.6876; neighbours 2 Fe at 1.73–1.82 Å
O ×1 at 0.9714 0.3928 0.2755; neighbours 2 Fe at 1.73–1.84 Å
O ×1 at 0.6412 0.1831 0.3060; neighbours 1 C at 1.28 Å, 1 Li at 1.98 Å, 1 Fe at 2.08 Å
O ×1 at 0.3537 0.7330 0.7845; neighbours 1 C at 1.27 Å, 1 Li at 1.88 Å, 1 Fe at 2.04 Å
O ×1 at 0.7631 0.4997 0.6224; neighbours 1 C at 1.28 Å, 1 Fe at 1.94 Å
O ×1 at 0.2978 0.4064 0.4290; neighbours 1 C at 1.28 Å, 1 Li at 1.94 Å, 1 Fe at 2.03 Å
O ×1 at 0.7554 0.8176 0.9645; neighbours 1 C at 1.28 Å, 1 Fe at 1.93 Å
O ×1 at 0.1865 0.0851 0.1500; neighbours 1 C at 1.27 Å, 2 Fe at 2.05–2.58 Å
O ×1 at 0.6837 0.5636 0.9578; neighbours 1 C at 1.29 Å, 1 Fe at 1.99 Å, 1 Li at 2.04 Å
O ×1 at 0.2609 0.0615 0.4061; neighbours 1 C at 1.30 Å, 1 Li at 1.93 Å, 1 Fe at 1.96 Å
O ×1 at 0.3111 0.3953 0.6995; neighbours 1 C at 1.28 Å, 2 Fe at 1.97–2.48 Å
O ×1 at 0.7309 0.2165 0.6520; neighbours 1 C at 1.27 Å, 1 Fe at 1.98 Å
O ×1 at 0.3138 0.1318 0.6842; neighbours 1 C at 1.28 Å, 1 Li at 1.86 Å, 1 Fe at 2.00 Å
O ×1 at 0.8380 0.2417 0.8763; neighbours 1 C at 1.29 Å, 1 Fe at 1.94 Å
Volume 157.2 Å³ per formula unit, formation energy -19.11 eV per formula unit